# Crystal structures (computed, ±5 kJ/mol per atom)

### C2H8NS7Sb4
Space group Cmce (No. 64), 176 atoms in the conventional cell
Cell: a = 9.907 Å, b = 11.563 Å, c = 25.698 Å
Sb ×16; neighbours 3 S at 2.47–2.48 Å
Sb ×8; neighbours 3 S at 2.43–2.49 Å
Sb ×8; neighbours 3 S at 2.40–2.48 Å
H ×8; neighbours 1 N at 1.03 Å
H ×8; neighbours 1 N at 1.03 Å
H ×16; neighbours 1 C at 1.08 Å
H ×16; neighbours 1 C at 1.08 Å
H ×16; neighbours 1 C at 1.09 Å
C ×16; neighbours 3 H at 1.08 Å, 1 N at 1.48 Å
S ×8; neighbours 1 S at 2.09 Å, 1 Sb at 2.49 Å
S ×8; neighbours 2 Sb at 2.47 Å
S ×16; neighbours 2 Sb at 2.43–2.47 Å
S ×8; neighbours 1 Sb at 2.40 Å
S ×16; neighbours 2 Sb at 2.48 Å
N ×8; neighbours 2 H at 1.03 Å, 2 C at 1.48 Å
Volume 368.0 Å³ per formula unit, formation energy -542 kJ/mol

### CH3NS2Sb
Space group P1 (No. 1), 32 atoms in the conventional cell
Cell: a = 5.935 Å, b = 9.362 Å, c = 9.444 Å, α = 85.66 °, β = 83.63 °, γ = 77.27 °
Sb ×1; neighbours 1 C at 2.21 Å, 4 S at 2.29–2.67 Å
Sb ×1; neighbours 1 C at 2.27 Å, 2 S at 2.37–2.45 Å
Sb ×1; neighbours 1 C at 2.27 Å, 2 S at 2.39–2.48 Å
Sb ×1; neighbours 1 C at 2.28 Å, 3 S at 2.46–2.84 Å
H ×1; neighbours 1 N at 1.01 Å
H ×1; neighbours 1 N at 1.03 Å
H ×1; neighbours 1 S at 1.35 Å
H ×1; neighbours 1 S at 1.35 Å
H ×1; neighbours 1 N at 1.03 Å
H ×1; neighbours 1 N at 1.02 Å
H ×1; neighbours 1 S at 1.35 Å
H ×1; neighbours 1 S at 1.35 Å
H ×1; neighbours 1 N at 1.01 Å
H ×1; neighbours 1 N at 1.05 Å
H ×1; neighbours 1 N at 1.02 Å
H ×1; neighbours 1 N at 1.03 Å
C ×1; neighbours 1 N at 1.29 Å, 1 C at 1.53 Å, 1 Sb at 2.27 Å
C ×1; neighbours 1 N at 1.30 Å, 1 Sb at 2.21 Å
C ×1; neighbours 1 N at 1.45 Å, 2 C at 1.49–1.53 Å, 1 Sb at 2.28 Å
C ×1; neighbours 1 N at 1.29 Å, 1 C at 1.49 Å, 1 Sb at 2.27 Å
S ×1; neighbours 1 H at 1.35 Å, 1 Sb at 2.39 Å
S ×1; neighbours 1 H at 1.35 Å, 1 Sb at 2.52 Å
S ×1; neighbours 1 Sb at 2.29 Å
S ×1; neighbours 2 Sb at 2.37–2.84 Å
S ×1; neighbours 2 Sb at 2.39–2.67 Å
S ×1; neighbours 2 Sb at 2.45 Å
S ×1; neighbours 1 H at 1.35 Å, 1 Sb at 2.53 Å
S ×1; neighbours 1 H at 1.35 Å, 1 Sb at 2.48 Å
N ×1; neighbours 2 H at 1.01–1.03 Å, 1 C at 1.29 Å
N ×1; neighbours 2 H at 1.02–1.03 Å, 1 C at 1.30 Å
N ×1; neighbours 2 H at 1.01 Å, 1 C at 1.45 Å
N ×1; neighbours 2 H at 1.03–1.05 Å, 1 C at 1.29 Å
Volume 127.0 Å³ per formula unit, formation energy 51 kJ/mol

### ZnH12C6N2S4
Space group C2/c (No. 15), 200 atoms in the conventional cell
Cell: a = 8.084 Å, b = 15.594 Å, c = 18.165 Å, β = 102.19 °
Zn ×8; neighbours 4 S at 2.32–2.42 Å
H ×8; neighbours 1 C at 1.09 Å
H ×8; neighbours 1 C at 1.09 Å
H ×8; neighbours 1 C at 1.09 Å
H ×8; neighbours 1 C at 1.09 Å
H ×8; neighbours 1 C at 1.08 Å
H ×8; neighbours 1 C at 1.09 Å
H ×8; neighbours 1 C at 1.09 Å
H ×8; neighbours 1 C at 1.09 Å
H ×8; neighbours 1 C at 1.09 Å
H ×8; neighbours 1 C at 1.09 Å
H ×8; neighbours 1 C at 1.09 Å
H ×8; neighbours 1 C at 1.09 Å
C ×8; neighbours 3 H at 1.09 Å, 1 N at 1.46 Å
C ×8; neighbours 3 H at 1.08 Å, 1 N at 1.46 Å
C ×8; neighbours 1 N at 1.32 Å, 2 S at 1.73 Å
C ×8; neighbours 1 N at 1.32 Å, 2 S at 1.73 Å
C ×8; neighbours 3 H at 1.09 Å, 1 N at 1.46 Å
C ×8; neighbours 3 H at 1.09 Å, 1 N at 1.46 Å
S ×8; neighbours 1 C at 1.73 Å, 1 Zn at 2.32 Å
S ×8; neighbours 1 C at 1.74 Å, 1 Zn at 2.37 Å
S ×8; neighbours 1 C at 1.73 Å, 1 Zn at 2.34 Å
S ×8; neighbours 1 C at 1.73 Å, 1 Zn at 2.42 Å
N ×8; neighbours 3 C at 1.32–1.46 Å
N ×8; neighbours 3 C at 1.32–1.46 Å
Volume 279.8 Å³ per formula unit, formation energy -334 kJ/mol

### ZnH2C4N4S6
Space group Pbcn (No. 60), 68 atoms in the conventional cell
Cell: a = 12.703 Å, b = 11.522 Å, c = 7.517 Å
Zn ×4; neighbours 4 S at 2.33–2.36 Å
H ×8; neighbours 1 N at 1.02 Å
C ×8; neighbours 1 N at 1.32 Å, 2 S at 1.70 Å
C ×8; neighbours 1 N at 1.31 Å, 2 S at 1.72–1.75 Å
S ×8; neighbours 2 C at 1.72–1.75 Å
S ×8; neighbours 1 C at 1.72 Å, 1 Zn at 2.33 Å
S ×8; neighbours 1 C at 1.70 Å, 1 Zn at 2.36 Å
N ×8; neighbours 1 C at 1.31 Å, 1 N at 1.36 Å
N ×8; neighbours 1 H at 1.02 Å, 1 C at 1.32 Å, 1 N at 1.36 Å
Volume 275.1 Å³ per formula unit, formation energy 173 kJ/mol

### ZnH8C2N6S2
Space group P2_1/c (No. 14), 38 atoms in the conventional cell
Cell: a = 4.159 Å, b = 14.640 Å, c = 7.065 Å, β = 106.22 °
Zn ×2; neighbours 6 N at 2.14–2.19 Å
H ×4; neighbours 1 N at 1.02 Å
H ×4; neighbours 1 N at 1.02 Å
H ×4; neighbours 1 N at 1.02 Å
H ×4; neighbours 1 N at 1.02 Å
C ×4; neighbours 1 N at 1.18 Å, 1 S at 1.63 Å
S ×4; neighbours 1 C at 1.63 Å
N ×4; neighbours 2 H at 1.02 Å, 1 N at 1.44 Å, 1 Zn at 2.17 Å
N ×4; neighbours 2 H at 1.02 Å, 1 N at 1.44 Å, 1 Zn at 2.19 Å
N ×4; neighbours 1 C at 1.18 Å, 1 Zn at 2.14 Å
Volume 206.6 Å³ per formula unit, formation energy -164 kJ/mol

### C6H18NSb3
Space group P2_1/c (No. 14), 112 atoms in the conventional cell
Cell: a = 11.820 Å, b = 6.601 Å, c = 16.362 Å, β = 101.27 °
Sb ×4; neighbours 1 N at 2.04 Å, 2 C at 2.15 Å
Sb ×4; neighbours 1 N at 2.05 Å, 2 C at 2.15 Å
Sb ×4; neighbours 1 N at 2.05 Å, 2 C at 2.15 Å
H ×4; neighbours 1 C at 1.09 Å
H ×4; neighbours 1 C at 1.09 Å
H ×4; neighbours 1 C at 1.09 Å
H ×4; neighbours 1 C at 1.09 Å
H ×4; neighbours 1 C at 1.09 Å
H ×4; neighbours 1 C at 1.09 Å
H ×4; neighbours 1 C at 1.09 Å
H ×4; neighbours 1 C at 1.09 Å
H ×4; neighbours 1 C at 1.09 Å
H ×4; neighbours 1 C at 1.09 Å
H ×4; neighbours 1 C at 1.09 Å
H ×4; neighbours 1 C at 1.09 Å
H ×4; neighbours 1 C at 1.09 Å
H ×4; neighbours 1 C at 1.09 Å
H ×4; neighbours 1 C at 1.09 Å
H ×4; neighbours 1 C at 1.09 Å
H ×4; neighbours 1 C at 1.09 Å
H ×4; neighbours 1 C at 1.09 Å
C ×4; neighbours 3 H at 1.09 Å, 1 Sb at 2.16 Å
C ×4; neighbours 3 H at 1.09 Å, 1 Sb at 2.15 Å
C ×4; neighbours 3 H at 1.09 Å, 1 Sb at 2.15 Å
C ×4; neighbours 3 H at 1.09 Å, 1 Sb at 2.15 Å
C ×4; neighbours 3 H at 1.09 Å, 1 Sb at 2.15 Å
C ×4; neighbours 3 H at 1.09 Å, 1 Sb at 2.15 Å
N ×4; neighbours 3 Sb at 2.04 Å
Volume 313.0 Å³ per formula unit, formation energy -110 kJ/mol

### C4H9NSe2
Space group P2_1/c (No. 14), 64 atoms in the conventional cell
Cell: a = 9.210 Å, b = 7.056 Å, c = 11.106 Å, β = 93.05 °
H ×4; neighbours 1 C at 1.09 Å
H ×4; neighbours 1 C at 1.09 Å
H ×4; neighbours 1 C at 1.09 Å
H ×4; neighbours 1 C at 1.09 Å
H ×4; neighbours 1 C at 1.08 Å
H ×4; neighbours 1 C at 1.09 Å
H ×4; neighbours 1 C at 1.08 Å
H ×4; neighbours 1 C at 1.09 Å
H ×4; neighbours 1 C at 1.09 Å
C ×4; neighbours 3 H at 1.08 Å, 1 Se at 1.93 Å
C ×4; neighbours 3 H at 1.08 Å, 1 Se at 1.93 Å
C ×4; neighbours 1 N at 1.17 Å, 1 Se at 1.81 Å
C ×4; neighbours 3 H at 1.09 Å, 1 Se at 1.93 Å
Se ×4; neighbours 3 C at 1.93 Å
Se ×4; neighbours 1 C at 1.81 Å
N ×4; neighbours 1 C at 1.17 Å
Volume 180.2 Å³ per formula unit, formation energy -41 kJ/mol

### C7H18N2Si2
Space group P2_1/c (No. 14), 116 atoms in the conventional cell
Cell: a = 9.500 Å, b = 11.002 Å, c = 11.195 Å, β = 99.12 °
Si ×4; neighbours 1 N at 1.73 Å, 3 C at 1.86 Å
Si ×4; neighbours 1 N at 1.73 Å, 3 C at 1.86 Å
H ×4; neighbours 1 C at 1.09 Å
H ×4; neighbours 1 C at 1.09 Å
H ×4; neighbours 1 C at 1.09 Å
H ×4; neighbours 1 C at 1.09 Å
H ×4; neighbours 1 C at 1.09 Å
H ×4; neighbours 1 C at 1.09 Å
H ×4; neighbours 1 C at 1.09 Å
H ×4; neighbours 1 C at 1.09 Å
H ×4; neighbours 1 C at 1.09 Å
H ×4; neighbours 1 C at 1.09 Å
H ×4; neighbours 1 C at 1.09 Å
H ×4; neighbours 1 C at 1.09 Å
H ×4; neighbours 1 C at 1.09 Å
H ×4; neighbours 1 C at 1.09 Å
H ×4; neighbours 1 C at 1.09 Å
H ×4; neighbours 1 C at 1.09 Å
H ×4; neighbours 1 C at 1.09 Å
H ×4; neighbours 1 C at 1.09 Å
C ×4; neighbours 3 H at 1.09 Å, 1 Si at 1.86 Å
C ×4; neighbours 3 H at 1.09 Å, 1 Si at 1.86 Å
C ×4; neighbours 3 H at 1.09 Å, 1 Si at 1.86 Å
C ×4; neighbours 3 H at 1.09 Å, 1 Si at 1.86 Å
C ×4; neighbours 2 N at 1.20–1.22 Å
C ×4; neighbours 3 H at 1.09 Å, 1 Si at 1.86 Å
C ×4; neighbours 3 H at 1.09 Å, 1 Si at 1.86 Å
N ×4; neighbours 1 C at 1.20 Å, 1 Si at 1.73 Å
N ×4; neighbours 1 C at 1.22 Å, 1 Si at 1.73 Å
Volume 288.8 Å³ per formula unit, formation energy -614 kJ/mol